Crystal structures (calculated, from a machine-learned potential, ±5 kJ/mol per atom)

CeV2Al20
Space group Fd-3m (No. 227), 184 atoms in the conventional cell, origin choice 2
Cell: a = 14.468 Å
Ce ×8 at 0.3750 0.3750 0.3750; neighbours 16 Al at 3.13–3.20 Å
Al ×48 at 0.3750 0.3750 0.7372; neighbours 2 V at 2.56 Å, 10 Al at 2.70–2.83 Å
Al ×96 at 0.1743 0.8088 0.8088; neighbours 8 Al at 2.70–2.91 Å, 1 V at 2.79 Å, 1 Ce at 3.20 Å
Al ×16 at 0.5000 0.7500 0.7500; neighbours 2 Ce at 3.13 Å
V ×16 at 0.5000 0.2500 0.7500; neighbours 12 Al at 2.56–2.79 Å
Volume 378.6 Å³ per formula unit, formation energy -525 kJ/mol

AlCl3
Space group C2/m (No. 12), 16 atoms in the conventional cell
Cell: a = 5.900 Å, b = 10.212 Å, c = 6.113 Å, β = 108.19 °
Al ×4 at 0.5000 0.6666 0.0000; neighbours 6 Cl at 2.31 Å
Cl ×4 at 0.7849 0.0000 0.7721; neighbours 2 Al at 2.31 Å
Cl ×8 at 0.7516 0.1786 0.2261; neighbours 2 Al at 2.31 Å
Volume 87.5 Å³ per formula unit, formation energy -711 kJ/mol

AlCl3
Space group Cm (No. 8), 8 atoms in the conventional cell
Cell: a = 12.272 Å, b = 3.559 Å, c = 5.239 Å, β = 115.08 °
Al ×2 at 1.0000 0.5000 0.2146; neighbours 4 Cl at 2.07–2.26 Å
Cl ×2 at 0.0002 0.0000 0.9491; neighbours 2 Al at 2.26 Å
Cl ×2 at 0.3402 0.0000 0.2589; neighbours 1 Al at 2.07 Å
Cl ×2 at 0.1594 0.5000 0.5774; neighbours 1 Al at 2.07 Å
Volume 103.6 Å³ per formula unit, formation energy -680 kJ/mol

Cs2CuAlCl6
Space group Fm-3m (No. 225), 40 atoms in the conventional cell
Cell: a = 9.902 Å
Cs ×8 at 0.2500 0.2500 0.7500; neighbours 12 Cl at 3.50 Å
Al ×4 at 0.0000 0.0000 0.0000; neighbours 6 Cl at 2.34 Å
Cu ×4 at 0.0000 0.0000 0.5000; neighbours 6 Cl at 2.61 Å
Cl ×24 at 0.2363 0.0000 0.0000; neighbours 1 Al at 2.34 Å, 1 Cu at 2.61 Å, 4 Cs at 3.50 Å
Volume 242.7 Å³ per formula unit, formation energy -1777 kJ/mol